## ReO2 polymorphs (computed, from a machine-learned potential, ±0.5 kcal/mol)

a) P2_1/c, 32.1 Å³ per formula unit, energy above the lowest 4.5 kcal/mol
   Re: 6 O at 1.95–2.03 Å, 1 Re at 2.52 Å
   O: 3 Re at 1.95–1.98 Å
   O: 3 Re at 2.01–2.03 Å

b) P4_2/mnm, 31.9 Å³ per formula unit, energy above the lowest 8.0 kcal/mol
   Re: 6 O at 1.95–2.01 Å, 2 Re at 2.69 Å
   O: 3 Re at 1.95–2.01 Å

c) Pbcn, 30.8 Å³ per formula unit, energy above the lowest 0.0 kcal/mol
   Re: 6 O at 1.98–2.00 Å, 2 Re at 2.59 Å
   O: 3 Re at 1.98–2.00 Å


## ReS2 polymorphs (±1.9 kJ/mol)

A) P-1, 54.2 Å³ per formula unit, relative energy 0.0 kJ/mol
   Re: 6 S at 2.31–2.50 Å, 2 Re at 2.78–2.80 Å
   Re: 6 S at 2.34–2.46 Å, 3 Re at 2.69–2.80 Å
   S: 3 Re at 2.44–2.46 Å
   S: 3 Re at 2.31–2.41 Å
   S: 3 Re at 2.37–2.50 Å
   S: 3 Re at 2.34 Å
B) P3m1, 51.8 Å³ per formula unit, relative energy 189.3 kJ/mol
   Re: 4 S at 2.31 Å
   S: 1 Re at 2.31 Å
   S: 3 Re at 2.32 Å


## ReTe2Cl12 polymorphs (±7 meV/atom)

A) P-1, 400.6 Å³ per formula unit, energy above the lowest 0 meV/atom; a = 6.481 Å, b = 6.950 Å, c = 10.482 Å, α = 70.8 °, β = 88.4 °, γ = 65.0 °
   Re: 6 Cl at 2.35 Å
   Te: 3 Cl at 2.30 Å
   Cl: 0 to 1 Te at 2.30 Å, 0 to 1 Re at 2.35 Å

B) R-3, 407.1 Å³ per formula unit, energy above the lowest 3 meV/atom; a = 11.001 Å, c = 34.959 Å
   Re: 6 Cl at 2.35 Å
   Te: 3 Cl at 2.31 Å
   Cl: 0 to 1 Re at 2.35 Å, 0 to 1 Te at 2.31 Å


## Rh polymorphs

1) P6_3/mmc, 13.6 Å³ per formula unit, relative energy 38 meV/atom; a = 2.689 Å, c = 4.356 Å
   Rh (0.667, 0.333, 0.750): 12 Rh at 2.67 Å

2) Fm-3m, 13.6 Å³ per formula unit, relative energy 0 meV/atom; a = 3.788 Å
   Rh (0.000, 0.000, 0.000): 12 Rh at 2.68 Å

3) P6_3/mmc, 13.6 Å³ per formula unit, relative energy 19 meV/atom; a = 2.682 Å, c = 8.745 Å
   Rh (0.000, 0.000, 0.000): 12 Rh at 2.68 Å
   Rh (0.333, 0.667, 0.250): 12 Rh at 2.68 Å

4) Pm-3m, 15.8 Å³ per formula unit, relative energy 922 meV/atom; a = 2.507 Å
   Rh (0.000, 0.000, 0.000): 18 Rh at 2.51–3.55 Å